# K2AInX6, space group Fm-3m: formation energy in eV/atom (computed, ±0.03 eV/atom)

| A \ X | F | Cl | Br |
| --- | --- | --- | --- |
| Cu | -2.579 | -1.593 | -1.251 |
| Ag | -2.544 | -1.581 | -1.252 |
| Au | -2.294 | -1.396 | -1.092 |

* * *

# K2NaInZ6 in Fm-3m (No. 225): Z = Cl, Br and I (±0.7 kcal/mol per atom)

- K2NaInCl6: a 10.252 Å, Z–In distance 2.48 Å, energy of formation -435 kcal/mol
- K2NaInBr6: a 10.861 Å, Z–In distance 2.63 Å, energy of formation -352 kcal/mol
- K2NaInI6: a 11.809 Å, Z–In distance 2.87 Å, energy of formation -259 kcal/mol

* * *

# K2GInF6 in Fm-3m (No. 225): G = Cu, Ag and Au (±3 kJ/mol per atom)

compound,a (Å),G–F distance (Å),energy of formation (kJ/mol)
K2CuInF6,8.483,2.19,-2488
K2AgInF6,8.808,2.36,-2455
K2AuInF6,8.915,2.41,-2213

* * *

# Crystal structures of KInN (±0.5 kcal/mol)

a) P3m1, 65.2 Å³ per formula unit, relative energy 0.0 kcal/mol; a = 3.533 Å, c = 6.032 Å
   K (0.333, 0.667, 0.954): 3 N at 2.79 Å
   In (0.667, 0.333, 0.499): 3 N at 2.20 Å
   N (0.000, 0.000, 0.638): 3 In at 2.20 Å, 3 K at 2.79 Å
b) P4/mmm, 74.7 Å³ per formula unit, relative energy 16.3 kcal/mol; a = 4.235 Å, c = 4.167 Å
   K (0.000, 0.000, 0.000): 4 N at 2.99 Å
   In (0.500, 0.500, 0.500): 2 N at 2.08 Å
   N (0.500, 0.500, 0.000): 2 In at 2.08 Å, 4 K at 2.99 Å